## Crystal structure (computed, ±5 kJ/mol per atom)

### InH9S2O12
Space group Pnma (No. 62), 96 atoms in the conventional cell
Cell: a = 9.817 Å, b = 18.128 Å, c = 5.536 Å
In ×4 at 0.5000 0.5000 0.5000
H ×4 at 0.0162 0.7500 0.0828
H ×8 at 0.5819 0.6005 0.1362
H ×8 at 0.5757 0.1081 0.8246
H ×8 at 0.1690 0.7049 0.0713
H ×8 at 0.8173 0.7071 0.0076
S ×8 at 0.7651 0.5917 0.7051
O ×8 at 0.9094 0.5706 0.7490
O ×8 at 0.6886 0.5220 0.6668
O ×8 at 0.7096 0.6317 0.9103
O ×8 at 0.5095 0.5951 0.2565
O ×4 at 0.8694 0.7500 0.0586
O ×4 at 0.1192 0.7500 0.1243
O ×8 at 0.7664 0.6359 0.4837
Volume 246.3 Å³ per formula unit, formation energy −3172 kJ/mol